Crystal structures (computed, ±1.2 kcal/mol per atom)

### K2HgBiI6
Space group Fm-3m (No. 225), 40 atoms in the conventional cell
Cell: a = 12.070 Å
K ×8; neighbours 12 I at 4.27 Å
Hg ×4; neighbours 6 I at 2.99 Å
Bi ×4; neighbours 6 I at 3.05 Å
I ×24; neighbours 1 Hg at 2.99 Å, 1 Bi at 3.05 Å, 4 K at 4.27 Å
Volume 439.6 Å³ per formula unit, formation energy -179 kcal/mol
Same arrangement of atoms: Ba2DyWO6, Cs2AgScI6, Cs2TlAgCl6, Eu2ZrNbO6

---

### NaSnNbWO6
Space group F-43m (No. 216), 40 atoms in the conventional cell
Cell: a = 7.900 Å
Na ×4; neighbours 12 O at 2.79 Å
Nb ×4; neighbours 6 O at 2.00 Å
Sn ×4; neighbours 12 O at 2.79 Å
W ×4; neighbours 6 O at 1.95 Å
O ×24; neighbours 1 W at 1.95 Å, 1 Nb at 2.00 Å, 2 Na at 2.79 Å, 2 Sn at 2.79 Å
Volume 123.2 Å³ per formula unit, formation energy -492 kcal/mol
Same arrangement of atoms: BaCaTbBiO6, BaSrYVO6, KNdZrTiO6, SrCoNdMnO6

---

### Ca2H11P4NO18
Space group P1 (No. 1), 36 atoms in the conventional cell
Cell: a = 5.568 Å, b = 6.167 Å, c = 12.677 Å, α = 76.40 °, β = 83.66 °, γ = 66.29 °
Ca ×1; neighbours 8 O at 2.31–2.60 Å
Ca ×1; neighbours 8 O at 2.30–2.61 Å
P ×1; neighbours 4 O at 1.49–1.58 Å
P ×1; neighbours 4 O at 1.50–1.58 Å
P ×1; neighbours 4 O at 1.48–1.71 Å
P ×1; neighbours 4 O at 1.49–1.60 Å
H ×1; neighbours 1 O at 0.98 Å
H ×1; neighbours 1 O at 0.96 Å
H ×1; neighbours 1 O at 0.99 Å
H ×1; neighbours 1 O at 0.99 Å
H ×1; neighbours 1 O at 1.04 Å
H ×1; neighbours 1 O at 0.97 Å
H ×1; neighbours 1 O at 0.97 Å
H ×1; neighbours 1 O at 0.98 Å
H ×1; neighbours 1 O at 1.00 Å
H ×1; neighbours 1 O at 1.00 Å
H ×1; neighbours 1 O at 0.99 Å
N ×1; neighbours 1 O at 1.34 Å
O ×1; neighbours 1 P at 1.48 Å
O ×1; neighbours 1 H at 0.99 Å, 1 P at 1.57 Å
O ×1; neighbours 1 N at 1.34 Å, 1 P at 1.71 Å
O ×1; neighbours 1 H at 0.97 Å, 1 P at 1.60 Å
O ×1; neighbours 1 H at 0.99 Å, 1 P at 1.58 Å, 1 Ca at 2.61 Å
O ×1; neighbours 1 H at 0.99 Å, 1 P at 1.58 Å, 1 Ca at 2.60 Å
O ×1; neighbours 1 H at 1.00 Å, 1 P at 1.58 Å, 1 Ca at 2.56 Å
O ×1; neighbours 1 H at 1.00 Å, 1 P at 1.58 Å, 1 Ca at 2.59 Å
O ×1; neighbours 1 P at 1.49 Å, 2 Ca at 2.31–2.52 Å
O ×1; neighbours 1 P at 1.50 Å, 2 Ca at 2.30–2.53 Å
O ×1; neighbours 2 H at 0.97 Å, 1 Ca at 2.45 Å
O ×1; neighbours 2 H at 0.96–0.98 Å, 1 Ca at 2.49 Å
O ×1; neighbours 1 P at 1.50 Å, 1 Ca at 2.42 Å
O ×1; neighbours 1 P at 1.50 Å, 1 Ca at 2.35 Å
O ×1; neighbours 1 P at 1.49 Å, 2 Ca at 2.32–2.52 Å
O ×1; neighbours 1 P at 1.50 Å, 2 Ca at 2.31–2.51 Å
O ×1; neighbours 1 H at 1.04 Å, 1 P at 1.53 Å
O ×1; neighbours 1 P at 1.49 Å
Volume 387.3 Å³ per formula unit, formation energy -1541 kcal/mol

---

### CoNi4FeS8
Space group F-43m (No. 216), 56 atoms in the conventional cell
Cell: a = 9.437 Å
Fe ×4; neighbours 4 S at 2.16 Å
Co ×4; neighbours 4 S at 2.16 Å
Ni ×16; neighbours 6 S at 2.29 Å
S ×16; neighbours 1 Co at 2.16 Å, 3 Ni at 2.29 Å
S ×16; neighbours 1 Fe at 2.16 Å, 3 Ni at 2.29 Å
Volume 210.1 Å³ per formula unit, formation energy -148 kcal/mol
Same arrangement of atoms: CuCr4GaS8, CuAlCr4S8, AgCdCr4Se8, ZnCdCr4S8

---

### CuMn2O4
Space group Imma (No. 74), 28 atoms in the conventional cell
Cell: a = 5.734 Å, b = 5.765 Å, c = 8.701 Å
Mn ×4; neighbours 6 O at 1.95–2.18 Å
Mn ×4; neighbours 6 O at 1.92–1.96 Å
Cu ×4; neighbours 4 O at 1.98–2.02 Å
O ×8; neighbours 3 Mn at 1.92–2.18 Å, 1 Cu at 1.98 Å
O ×8; neighbours 3 Mn at 1.95 Å, 1 Cu at 2.02 Å
Volume 71.9 Å³ per formula unit, formation energy -270 kcal/mol

---

### Li2CaTa2O7
Space group Pnma (No. 62), 48 atoms in the conventional cell
Cell: a = 5.503 Å, b = 18.095 Å, c = 5.437 Å
Li ×8; neighbours 5 O at 1.94–2.22 Å
Ca ×4; neighbours 9 O at 2.33–3.14 Å
Ta ×8; neighbours 6 O at 1.86–2.09 Å
O ×4; neighbours 2 Ta at 2.09 Å, 3 Ca at 2.33–3.14 Å
O ×8; neighbours 1 Ta at 1.86 Å, 4 Li at 1.94–2.22 Å
O ×8; neighbours 2 Ta at 1.93–2.02 Å, 1 Li at 2.17 Å, 1 Ca at 2.59 Å
O ×8; neighbours 2 Ta at 1.96–2.05 Å, 2 Ca at 2.42–2.52 Å
Volume 135.4 Å³ per formula unit, formation energy -850 kcal/mol